# Crystal structures (computed, machine-learned potential, ±0.05 eV/atom)

LiPdBi2
Space group P4/mmm (No. 123), 4 atoms in the conventional cell
Cell: a = 4.705 Å, c = 3.817 Å
Li ×1 at 0.5000 0.5000 0.0000
Bi ×2 at 0.0000 0.5000 0.5000
Pd ×1 at 0.0000 0.0000 0.0000
Volume 84.5 Å³ per formula unit, formation energy -0.279 eV/atom

NaRu3
Space group Fm-3m (No. 225), 16 atoms in the conventional cell
Cell: a = 6.113 Å
Na ×4 at 0.5000 0.0000 0.5000
Ru ×8 at 0.2500 0.7500 0.7500
Ru ×4 at 0.5000 0.5000 0.5000
Volume 57.1 Å³ per formula unit, formation energy 0.876 eV/atom

NaNiO3
Space group R3m (No. 160), 15 atoms in the conventional cell
Cell: a = 5.155 Å, c = 6.698 Å
Na ×3 at 0.0000 0.0000 0.0146
Ni ×3 at 0.0000 0.0000 0.5286
O ×9 at 0.1547 0.3093 0.3190
Volume 51.4 Å³ per formula unit, formation energy -0.662 eV/atom

YbTb2S4
Space group I-42d (No. 122), 28 atoms in the conventional cell
Cell: a = 8.312 Å, c = 8.310 Å
Tb ×8 at 0.6274 0.7500 0.6250
Yb ×4 at 0.5000 0.0000 0.2500
S ×16 at 0.9272 0.6776 0.4428
Volume 143.6 Å³ per formula unit, formation energy -2.392 eV/atom

Li2Cr3TiO8
Space group C2/c (No. 15), 56 atoms in the conventional cell
Cell: a = 10.048 Å, b = 5.805 Å, c = 10.075 Å, β = 108.99 °
Li ×8 at 0.3136 0.7500 0.6877
Ti ×4 at 0.5000 0.7435 0.2500
Cr ×4 at 0.0000 0.0000 0.5000
Cr ×4 at 0.7500 0.7500 0.5000
Cr ×4 at 0.0000 0.5000 0.0000
O ×8 at 0.3859 0.7577 0.8950
O ×8 at 0.8842 0.4796 0.1180
O ×8 at 0.8815 0.9740 0.6223
O ×8 at 0.6079 0.7542 0.1196
Volume 138.9 Å³ per formula unit, formation energy -2.512 eV/atom

Be2Ru
Space group P6_3/mmc (No. 194), 12 atoms in the conventional cell
Cell: a = 4.317 Å, c = 7.029 Å
Be ×2 at 0.0000 0.0000 0.5000
Be ×6 at 0.8309 0.1691 0.2500
Ru ×4 at 0.3333 0.6667 0.4375
Volume 28.4 Å³ per formula unit, formation energy -0.295 eV/atom